# Relaxed crystal structures (computed, from a machine-learned potential, ±1.2 kcal/mol per atom)

ZrAuIn
Space group F-43m (No. 216), 12 atoms in the conventional cell
Cell: a = 6.401 Å
Zr ×4; neighbours 4 Au at 2.77 Å, 6 In at 3.20 Å
In ×4; neighbours 4 Au at 2.77 Å, 6 Zr at 3.20 Å
Au ×4; neighbours 4 In at 2.77 Å, 4 Zr at 2.77 Å
Volume 65.6 Å³ per formula unit, formation energy -39 kcal/mol
Same arrangement of atoms: LiCaSb, WTcNi, HfPtGe, NaYSn

Zr2Au2In
Space group P4/mbm (No. 127), 10 atoms in the conventional cell
Cell: a = 7.418 Å, c = 3.643 Å
Zr ×4; neighbours 6 Au at 2.77–2.90 Å, 4 In at 3.30 Å, 7 Zr at 3.59–3.89 Å
In ×2; neighbours 4 Au at 2.91 Å, 8 Zr at 3.30 Å
Au ×4; neighbours 1 Au at 2.71 Å, 6 Zr at 2.77–2.90 Å, 2 In at 2.91 Å
Volume 100.2 Å³ per formula unit, formation energy -64 kcal/mol
Same arrangement of atoms: Tm2Au2In, Lu2Au2In, Lu2Au2Sn, Sc2Au2Sn

ZrAu2In
Space group Fm-3m (No. 225), 16 atoms in the conventional cell
Cell: a = 6.687 Å
Zr ×4; neighbours 8 Au at 2.90 Å, 6 In at 3.34 Å
In ×4; neighbours 8 Au at 2.90 Å, 6 Zr at 3.34 Å
Au ×8; neighbours 4 Zr at 2.90 Å, 4 In at 2.90 Å, 6 Au at 3.34 Å
Volume 74.8 Å³ per formula unit, formation energy -48 kcal/mol
Same arrangement of atoms: Sm2IrAg, V2MnRu, ScPt2Cd, Hf2MoPd

La2IrAu
Space group Fm-3m (No. 225), 16 atoms in the conventional cell
Cell: a = 7.295 Å
La ×8; neighbours 4 Au at 3.16 Å, 4 Ir at 3.16 Å, 18 La at 3.65–5.16 Å
Ir ×4; neighbours 8 La at 3.16 Å
Au ×4; neighbours 8 La at 3.16 Å
Volume 97.1 Å³ per formula unit, formation energy -55 kcal/mol

Nb12IrAu3
Space group Pmmm (No. 47), 16 atoms in the conventional cell
Cell: a = 5.174 Å, b = 5.174 Å, c = 10.346 Å
Nb ×2; neighbours 10 Nb at 2.52–3.16 Å, 2 Ir at 2.88 Å, 2 Au at 2.90 Å
Nb ×2; neighbours 10 Nb at 2.61–3.17 Å, 4 Au at 2.89 Å
Nb ×2; neighbours 10 Nb at 2.58–3.20 Å, 4 Au at 2.89 Å
Nb ×2; neighbours 10 Nb at 2.54–3.16 Å, 2 Ir at 2.88 Å, 2 Au at 2.89 Å
Nb ×4; neighbours 10 Nb at 2.56–3.20 Å, 1 Ir at 2.85 Å, 3 Au at 2.90–2.92 Å
Ir ×1; neighbours 12 Nb at 2.85–2.88 Å
Au ×2; neighbours 12 Nb at 2.89 Å
Au ×1; neighbours 12 Nb at 2.89–2.92 Å
Volume 277.0 Å³ per formula unit, formation energy -75 kcal/mol

Tb2IrAu
Space group Fm-3m (No. 225), 16 atoms in the conventional cell
Cell: a = 6.969 Å
Tb ×8; neighbours 4 Ir at 3.02 Å, 4 Au at 3.02 Å, 6 Tb at 3.48 Å
Ir ×4; neighbours 8 Tb at 3.02 Å
Au ×4; neighbours 8 Tb at 3.02 Å
Volume 84.6 Å³ per formula unit, formation energy -71 kcal/mol
Same arrangement of atoms: Pu2HgBi, Yb2InGa, Y2CdAl, Yb2HgPb

Y2IrAu
Space group Fm-3m (No. 225), 16 atoms in the conventional cell
Cell: a = 6.948 Å
Y ×8; neighbours 4 Ir at 3.01 Å, 4 Au at 3.01 Å, 6 Y at 3.47 Å
Ir ×4; neighbours 8 Y at 3.01 Å
Au ×4; neighbours 8 Y at 3.01 Å
Volume 83.9 Å³ per formula unit, formation energy -73 kcal/mol
Same arrangement of atoms: Y2CuGa, Yb2HgPb, Pm2CuSn, Er2CdAl

IrAuZn2
Space group I4/mmm (No. 139), 8 atoms in the conventional cell
Cell: a = 4.043 Å, c = 7.003 Å
Zn ×4; neighbours 4 Au at 2.67 Å, 4 Ir at 2.67 Å, 4 Zn at 2.86 Å
Ir ×2; neighbours 8 Zn at 2.67 Å, 4 Au at 2.86 Å
Au ×2; neighbours 8 Zn at 2.67 Å, 4 Ir at 2.86 Å
Volume 57.2 Å³ per formula unit, formation energy -21 kcal/mol
Same arrangement of atoms: NaYPb2, FeRh2Sb